## Relaxed crystal structures (computed, from a machine-learned potential, ±0.05 eV per atom)

### WP4O12
Space group P2_1/c (No. 14), 68 atoms in the conventional cell
Cell: a = 9.186 Å, b = 13.191 Å, c = 7.753 Å, β = 90.55 °
P ×4 at 0.9994 0.8514 0.3360; neighbours 4 O at 1.44–1.62 Å
P ×4 at 0.4977 0.8511 0.6574; neighbours 4 O at 1.45–1.63 Å
P ×4 at 0.5155 0.8519 0.0359; neighbours 4 O at 1.50–1.56 Å
P ×4 at 0.0120 0.8526 0.9580; neighbours 4 O at 1.49–1.56 Å
W ×4 at 0.7499 0.0006 0.8361; neighbours 6 O at 1.97–2.07 Å
O ×4 at 0.1242 0.9263 0.3255; neighbours 1 P at 1.52 Å, 1 W at 1.97 Å
O ×4 at 0.6158 0.9294 0.6666; neighbours 1 P at 1.50 Å, 1 W at 2.02 Å
O ×4 at 0.1293 0.9308 0.9707; neighbours 1 P at 1.49 Å, 1 W at 2.07 Å
O ×4 at 0.6354 0.9292 0.0218; neighbours 1 P at 1.51 Å, 1 W at 2.02 Å
O ×4 at 0.8745 0.8712 0.4426; neighbours 1 P at 1.44 Å
O ×4 at 0.3690 0.8629 0.5504; neighbours 1 P at 1.45 Å
O ×4 at 0.8854 0.8808 0.8429; neighbours 1 P at 1.51 Å, 1 W at 2.01 Å
O ×4 at 0.3939 0.8851 0.1505; neighbours 1 P at 1.50 Å, 1 W at 2.01 Å
O ×4 at 0.4517 0.8262 0.8542; neighbours 2 P at 1.56–1.62 Å
O ×4 at 0.9506 0.8266 0.1402; neighbours 2 P at 1.56–1.61 Å
O ×4 at 0.0811 0.7469 0.3859; neighbours 2 P at 1.56–1.62 Å
O ×4 at 0.5840 0.7468 0.6112; neighbours 2 P at 1.56–1.63 Å
Volume 234.8 Å³ per formula unit, formation energy -37.93 eV per formula unit

### MgMo4Te4S4
Space group P-3m1 (No. 164), 13 atoms in the conventional cell
Cell: a = 3.385 Å, c = 35.116 Å
Mg ×1 at 0.0000 0.0000 0.0000; neighbours 6 S at 2.55 Å
Te ×2 at 0.3333 0.6667 0.3307; neighbours 3 Mo at 2.69 Å
Te ×2 at 0.6667 0.3333 0.7747; neighbours 3 Mo at 2.69 Å
Mo ×2 at 0.3333 0.6667 0.7219; neighbours 6 Te at 2.69 Å, 6 Mo at 3.39 Å
Mo ×2 at 0.3333 0.6667 0.0943; neighbours 6 S at 2.43–2.58 Å
S ×2 at 0.3333 0.6667 0.9535; neighbours 3 Mg at 2.55 Å, 3 Mo at 2.58 Å
S ×2 at 0.6667 0.3333 0.1355; neighbours 3 Mo at 2.43 Å
Volume 348.6 Å³ per formula unit, formation energy -6.54 eV per formula unit

### SrZnSe2O6
Space group P2_1 (No. 4), 20 atoms in the conventional cell
Cell: a = 6.111 Å, b = 6.240 Å, c = 8.907 Å, β = 95.90 °
Sr ×2 at 0.7827 0.4571 0.5297; neighbours 7 O at 2.45–2.79 Å
Zn ×2 at 0.2015 0.8437 0.9973; neighbours 4 O at 1.91–2.19 Å
Se ×2 at 0.1588 0.5503 0.2366; neighbours 3 O at 1.67–1.73 Å
Se ×2 at 0.6859 0.0729 0.2639; neighbours 3 O at 1.69 Å
O ×2 at 0.5498 0.1500 0.4121; neighbours 1 Se at 1.70 Å, 2 Sr at 2.46–2.55 Å
O ×2 at 0.0174 0.5603 0.0578; neighbours 1 Se at 1.73 Å, 2 Zn at 1.93–2.19 Å
O ×2 at 0.3046 0.7793 0.2108; neighbours 1 Se at 1.71 Å, 1 Zn at 1.98 Å, 1 Sr at 2.67 Å
O ×2 at 0.9825 0.6536 0.3484; neighbours 1 Se at 1.67 Å, 2 Sr at 2.45–2.55 Å
O ×2 at 0.9349 0.1845 0.3145; neighbours 1 Se at 1.69 Å, 2 Sr at 2.54–2.79 Å
O ×2 at 0.5812 0.2482 0.1280; neighbours 1 Se at 1.71 Å, 1 Zn at 1.91 Å
Volume 168.9 Å³ per formula unit, formation energy -16.72 eV per formula unit

### La2IrHg
Space group Amm2 (No. 38), 8 atoms in the conventional cell
Cell: a = 4.500 Å, b = 4.186 Å, c = 11.246 Å
La ×2 at 0.5000 0.5000 0.8514; neighbours 3 Ir at 2.94–3.40 Å, 4 Hg at 3.18 Å, 10 La at 3.91–4.50 Å
La ×2 at 0.0000 0.5000 0.1360; neighbours 4 Ir at 3.12 Å, 3 Hg at 3.18–3.22 Å, 10 La at 3.91–4.50 Å
Hg ×2 at 0.0000 0.0000 0.9226; neighbours 2 Ir at 2.93 Å, 7 La at 3.18–3.22 Å
Ir ×2 at 0.5000 0.0000 0.0899; neighbours 2 Hg at 2.93 Å, 7 La at 2.94–3.40 Å
Volume 105.9 Å³ per formula unit, formation energy -2.09 eV per formula unit